# Relaxed crystal structures (calculated, machine-learned potential, ±0.03 eV per atom)

LiMnPO4
Space group Pna2_1 (No. 33), 28 atoms in the conventional cell
Cell: a = 11.409 Å, b = 5.938 Å, c = 4.969 Å
Li ×4 at 0.5628 0.7838 0.0081; neighbours 4 O at 1.92–2.08 Å
Mn ×4 at 0.8304 0.0344 0.0132; neighbours 4 O at 2.02–2.07 Å
P ×4 at 0.5854 0.2636 0.0023; neighbours 4 O at 1.53 Å
O ×4 at 0.5388 0.7584 0.6187; neighbours 1 P at 1.54 Å, 1 Li at 1.96 Å, 1 Mn at 2.07 Å
O ×4 at 0.5807 0.2768 0.6945; neighbours 1 P at 1.53 Å, 1 Li at 1.92 Å, 1 Mn at 2.04 Å
O ×4 at 0.6564 0.0545 0.0866; neighbours 1 P at 1.54 Å, 1 Li at 1.97 Å, 1 Mn at 2.02 Å
O ×4 at 0.6450 0.4811 0.1057; neighbours 1 P at 1.55 Å, 1 Mn at 2.07 Å, 1 Li at 2.08 Å
Volume 84.2 Å³ per formula unit, formation energy -17.63 eV per formula unit

---

Li2MnP2O7
Space group P2_1 (No. 4), 24 atoms in the conventional cell
Cell: a = 5.011 Å, b = 8.364 Å, c = 7.161 Å, β = 110.00 °
Li ×2 at 0.3190 0.1486 0.3520; neighbours 4 O at 1.91–2.06 Å
Li ×2 at 0.8594 0.3185 0.0953; neighbours 4 O at 1.92–2.13 Å
Mn ×2 at 0.3130 0.5083 0.2769; neighbours 6 O at 2.09–2.36 Å
P ×2 at 0.1058 0.8160 0.4760; neighbours 4 O at 1.51–1.60 Å
P ×2 at 0.2849 0.2045 0.9199; neighbours 4 O at 1.51–1.60 Å
O ×2 at 0.4197 0.6866 0.0908; neighbours 1 P at 1.52 Å, 1 Li at 1.92 Å, 1 Mn at 2.19 Å
O ×2 at 0.2878 0.2886 0.1091; neighbours 1 P at 1.52 Å, 2 Li at 2.06–2.13 Å, 1 Mn at 2.18 Å
O ×2 at 0.2810 0.9672 0.5032; neighbours 1 P at 1.51 Å, 1 Li at 1.91 Å, 1 Mn at 2.13 Å
O ×2 at 0.2860 0.6681 0.4940; neighbours 1 P at 1.51 Å, 1 Li at 1.92 Å, 1 Mn at 2.09 Å
O ×2 at 0.0681 0.3095 0.3878; neighbours 1 P at 1.51 Å, 2 Li at 1.92–2.00 Å, 1 Mn at 2.36 Å
O ×2 at 0.8724 0.5477 0.1041; neighbours 1 P at 1.51 Å, 1 Li at 1.92 Å, 1 Mn at 2.16 Å
O ×2 at 0.8894 0.8255 0.2515; neighbours 2 P at 1.60 Å
Volume 141.0 Å³ per formula unit, formation energy -31.00 eV per formula unit

---

LiMn2P3O12
Space group P2_1/c (No. 14), 72 atoms in the conventional cell
Cell: a = 8.063 Å, b = 8.334 Å, c = 13.977 Å, β = 124.84 °
Li ×4 at 0.2663 0.8903 0.6948; neighbours 5 O at 1.88–2.43 Å
Mn ×4 at 0.3530 0.4720 0.6087; neighbours 6 O at 1.83–1.97 Å
Mn ×4 at 0.8616 0.5307 0.1185; neighbours 6 O at 1.84–1.89 Å
P ×4 at 0.9745 0.2508 0.5123; neighbours 4 O at 1.52–1.54 Å
P ×4 at 0.5354 0.3871 0.1458; neighbours 4 O at 1.51–1.54 Å
P ×4 at 0.2442 0.1133 0.8568; neighbours 4 O at 1.52–1.54 Å
O ×4 at 0.2145 0.4398 0.4517; neighbours 1 P at 1.54 Å, 1 Mn at 1.83 Å
O ×4 at 0.8307 0.6678 0.3910; neighbours 1 P at 1.53 Å, 1 Mn at 1.89 Å
O ×4 at 0.5343 0.8913 0.1007; neighbours 1 P at 1.53 Å, 1 Mn at 1.91 Å
O ×4 at 0.2494 0.5723 0.8144; neighbours 1 P at 1.53 Å, 1 Mn at 1.84 Å
O ×4 at 0.8133 0.3599 0.4129; neighbours 1 P at 1.54 Å, 1 Mn at 1.84 Å, 1 Li at 2.43 Å
O ×4 at 0.1527 0.2798 0.8158; neighbours 1 P at 1.52 Å, 1 Mn at 1.86 Å
O ×4 at 0.3818 0.4270 0.0194; neighbours 1 P at 1.51 Å, 1 Mn at 1.84 Å
O ×4 at 0.1272 0.9973 0.7530; neighbours 1 P at 1.54 Å, 1 Mn at 1.89 Å, 1 Li at 1.94 Å
O ×4 at 0.0047 0.1261 0.4427; neighbours 1 P at 1.54 Å, 1 Mn at 1.89 Å, 1 Li at 1.92 Å
O ×4 at 0.4641 0.7959 0.8381; neighbours 1 P at 1.54 Å, 1 Li at 1.88 Å, 1 Mn at 1.90 Å
O ×4 at 0.1239 0.8289 0.4343; neighbours 1 P at 1.52 Å, 1 Mn at 1.87 Å
O ×4 at 0.5108 0.5192 0.7769; neighbours 1 P at 1.54 Å, 1 Li at 1.93 Å, 1 Mn at 1.97 Å
Volume 192.7 Å³ per formula unit, formation energy -40.47 eV per formula unit

---

LiMnP2O7
Space group P2_1/c (No. 14), 44 atoms in the conventional cell
Cell: a = 6.789 Å, b = 8.129 Å, c = 9.130 Å, β = 110.80 °
Li ×4 at 0.7932 0.4372 0.4159; neighbours 5 O at 1.92–2.17 Å
Mn ×4 at 0.6986 0.0697 0.3230; neighbours 5 O at 1.87–2.10 Å
P ×4 at 0.5435 0.7253 0.9733; neighbours 4 O at 1.51–1.57 Å
P ×4 at 0.9442 0.7386 0.2629; neighbours 4 O at 1.48–1.60 Å
O ×4 at 0.5131 0.5811 0.8601; neighbours 1 P at 1.53 Å, 1 Mn at 1.87 Å
O ×4 at 0.5434 0.8873 0.8931; neighbours 1 P at 1.51 Å, 1 Mn at 2.10 Å, 1 Li at 2.17 Å
O ×4 at 0.3786 0.7710 0.5517; neighbours 1 P at 1.53 Å, 1 Mn at 1.92 Å, 1 Li at 2.14 Å
O ×4 at 0.2376 0.3132 0.8968; neighbours 2 P at 1.57–1.60 Å
O ×4 at 0.1374 0.7539 0.7120; neighbours 1 P at 1.54 Å, 1 Mn at 1.91 Å, 1 Li at 2.09 Å
O ×4 at 0.1076 0.0902 0.6945; neighbours 1 P at 1.52 Å, 1 Mn at 1.90 Å
O ×4 at 0.0363 0.3872 0.6158; neighbours 1 P at 1.48 Å, 2 Li at 1.92–2.02 Å
Volume 117.8 Å³ per formula unit, formation energy -26.99 eV per formula unit

---

LiMn2P2O8
Space group Pc (No. 7), 78 atoms in the conventional cell
Cell: a = 6.565 Å, b = 12.270 Å, c = 10.809 Å, β = 96.78 °
Li ×2 at 0.9655 0.2478 0.7609; neighbours 4 O at 1.87–2.09 Å
Li ×2 at 0.9771 0.7538 0.7055; neighbours 3 O at 1.96–2.16 Å
Li ×2 at 0.4797 0.2502 0.7528; neighbours 4 O at 1.86–2.13 Å
Mn ×2 at 0.6800 0.3947 0.0325; neighbours 6 O at 2.08–2.30 Å
Mn ×2 at 0.5233 0.0101 0.7475; neighbours 6 O at 2.10–2.27 Å
Mn ×2 at 0.3590 0.5833 0.9722; neighbours 6 O at 1.88–2.14 Å
Mn ×2 at 0.1910 0.0829 0.0204; neighbours 6 O at 1.90–2.24 Å
Mn ×2 at 0.0036 0.4837 0.7580; neighbours 6 O at 2.14–2.28 Å
Mn ×2 at 0.8470 0.8998 0.9711; neighbours 6 O at 1.87–2.26 Å
P ×2 at 0.6669 0.1293 0.0089; neighbours 4 O at 1.51–1.57 Å
P ×2 at 0.5083 0.4610 0.7508; neighbours 4 O at 1.52–1.56 Å
P ×2 at 0.3789 0.8533 0.9859; neighbours 4 O at 1.51–1.58 Å
P ×2 at 0.1516 0.3496 0.0208; neighbours 4 O at 1.52–1.56 Å
P ×2 at 0.0196 0.0366 0.7456; neighbours 4 O at 1.54 Å
P ×2 at 0.8732 0.6396 0.9935; neighbours 4 O at 1.52–1.55 Å
O ×2 at 0.7448 0.2321 0.0751; neighbours 1 P at 1.51 Å, 1 Li at 1.96 Å, 1 Mn at 2.08 Å
O ×2 at 0.6780 0.4682 0.2102; neighbours 1 P at 1.52 Å, 2 Mn at 2.12–2.22 Å
O ×2 at 0.6712 0.5746 0.9732; neighbours 1 P at 1.54 Å, 2 Mn at 2.05–2.30 Å
O ×2 at 0.5984 0.3745 0.8419; neighbours 1 P at 1.52 Å, 1 Li at 1.92 Å, 1 Mn at 2.08 Å
O ×2 at 0.5843 0.1446 0.8728; neighbours 1 P at 1.52 Å, 1 Li at 1.90 Å, 1 Mn at 2.14 Å
O ×2 at 0.5384 0.9070 0.9099; neighbours 1 P at 1.55 Å, 2 Mn at 2.06–2.16 Å
O ×2 at 0.5030 0.0763 0.0789; neighbours 1 P at 1.53 Å, 2 Mn at 2.07–2.10 Å
O ×2 at 0.4640 0.8501 0.1228; neighbours 1 P at 1.52 Å, 1 Li at 1.86 Å, 1 Mn at 2.19 Å
O ×2 at 0.3901 0.6089 0.1447; neighbours 1 P at 1.56 Å, 1 Mn at 1.88 Å, 1 Li at 2.13 Å
O ×2 at 0.3498 0.4169 0.0295; neighbours 1 P at 1.53 Å, 2 Mn at 2.14–2.18 Å
O ×2 at 0.3398 0.5306 0.8041; neighbours 1 P at 1.56 Å, 2 Mn at 1.92–2.28 Å
O ×2 at 0.3143 0.7434 0.9323; neighbours 1 P at 1.51 Å, 1 Mn at 2.03 Å
O ×2 at 0.1925 0.2316 0.0704; neighbours 1 P at 1.56 Å, 1 Mn at 1.90 Å, 1 Li at 2.16 Å
O ×2 at 0.1894 0.0322 0.1970; neighbours 1 P at 1.54 Å, 2 Mn at 2.01–2.26 Å
O ×2 at 0.1858 0.9312 0.9712; neighbours 1 P at 1.58 Å, 2 Mn at 1.93–2.26 Å
O ×2 at 0.1209 0.1146 0.8475; neighbours 1 P at 1.55 Å, 1 Mn at 1.91 Å, 1 Li at 2.09 Å
O ×2 at 0.0495 0.3480 0.8872; neighbours 1 P at 1.52 Å, 1 Li at 1.87 Å, 1 Mn at 2.17 Å
O ×2 at 0.0339 0.5770 0.9283; neighbours 1 P at 1.54 Å, 2 Mn at 2.13–2.16 Å
O ×2 at 0.0078 0.3974 0.1106; neighbours 1 P at 1.55 Å, 1 Li at 2.14 Å, 2 Mn at 2.16–2.22 Å
O ×2 at 0.9424 0.6498 0.1320; neighbours 1 P at 1.52 Å, 1 Li at 1.87 Å, 1 Mn at 2.14 Å
O ×2 at 0.9172 0.8805 0.1511; neighbours 1 P at 1.54 Å, 1 Mn at 1.96 Å, 1 Li at 1.97 Å
O ×2 at 0.8549 0.0499 0.0158; neighbours 1 P at 1.57 Å, 2 Mn at 1.90–2.24 Å
O ×2 at 0.8568 0.9599 0.7889; neighbours 1 P at 1.54 Å, 2 Mn at 2.11–2.27 Å
O ×2 at 0.8483 0.7525 0.9286; neighbours 1 P at 1.55 Å, 1 Mn at 1.87 Å
Volume 144.1 Å³ per formula unit, formation energy -32.13 eV per formula unit

---

LiMn2P2O8
Space group Pc (No. 7), 26 atoms in the conventional cell
Cell: a = 8.004 Å, b = 4.956 Å, c = 9.846 Å, β = 122.17 °
Li ×2 at 0.4896 0.0453 0.9890; neighbours 4 O at 1.86–2.01 Å
Mn ×2 at 0.5170 0.5948 0.2199; neighbours 5 O at 1.88–2.14 Å
Mn ×2 at 0.9838 0.9599 0.7837; neighbours 4 O at 2.04–2.22 Å
P ×2 at 0.2584 0.0736 0.1402; neighbours 4 O at 1.51–1.57 Å
P ×2 at 0.7523 0.4651 0.6091; neighbours 4 O at 1.50–1.59 Å
O ×2 at 0.3057 0.3743 0.1818; neighbours 1 P at 1.54 Å, 1 Mn at 1.88 Å
O ×2 at 0.7026 0.1888 0.6616; neighbours 1 P at 1.59 Å, 1 Li at 2.01 Å, 2 Mn at 2.14–2.22 Å
O ×2 at 0.4326 0.9078 0.2792; neighbours 1 P at 1.57 Å, 1 Li at 1.88 Å, 1 Mn at 1.90 Å
O ×2 at 0.5891 0.3587 0.1094; neighbours 1 P at 1.57 Å, 1 Li at 1.86 Å, 1 Mn at 1.89 Å
O ×2 at 0.9531 0.5523 0.7435; neighbours 1 P at 1.50 Å, 1 Mn at 2.05 Å
O ×2 at 0.2565 0.9931 0.9884; neighbours 1 P at 1.54 Å, 1 Li at 1.88 Å, 1 Mn at 2.04 Å
O ×2 at 0.7191 0.4606 0.4444; neighbours 1 P at 1.50 Å, 1 Mn at 2.03 Å
O ×2 at 0.0626 0.9986 0.6179; neighbours 1 P at 1.51 Å, 1 Mn at 2.05 Å
Volume 165.3 Å³ per formula unit, formation energy -31.05 eV per formula unit

---

Li2MnPO5
Space group C2/c (No. 15), 36 atoms in the conventional cell
Cell: a = 7.681 Å, b = 7.585 Å, c = 6.973 Å, β = 116.76 °
Li ×8 at 0.1731 0.2749 0.7577; neighbours 4 O at 1.91–2.17 Å
Mn ×4 at 0.5000 0.5000 0.0000; neighbours 6 O at 1.87–2.19 Å
P ×4 at 0.5000 0.1270 0.7500; neighbours 4 O at 1.52–1.55 Å
O ×8 at 0.4776 0.2473 0.9176; neighbours 1 P at 1.55 Å, 1 Mn at 1.99 Å, 2 Li at 2.10–2.17 Å
O ×8 at 0.3184 0.0129 0.6473; neighbours 1 P at 1.52 Å, 1 Li at 1.91 Å, 1 Mn at 2.19 Å
O ×4 at 0.0000 0.0891 0.7500; neighbours 2 Mn at 1.87 Å, 2 Li at 1.92 Å
Volume 90.7 Å³ per formula unit, formation energy -21.82 eV per formula unit

---

Li4Mn2P3O12
Space group P-1 (No. 2), 42 atoms in the conventional cell
Cell: a = 8.255 Å, b = 8.300 Å, c = 8.853 Å, α = 62.13 °, β = 89.27 °, γ = 61.42 °
Li ×2 at 0.0720 0.1036 0.6188; neighbours 4 O at 1.90–2.13 Å
Li ×2 at 0.2364 0.3814 0.2000; neighbours 4 O at 1.96–2.22 Å
Li ×2 at 0.7700 0.5666 0.4367; neighbours 5 O at 1.94–2.29 Å
Li ×2 at 0.5388 0.7000 0.1240; neighbours 4 O at 1.89–2.27 Å
Mn ×2 at 0.6565 0.1899 0.4674; neighbours 6 O at 1.89–2.27 Å
Mn ×2 at 0.1379 0.2084 0.9368; neighbours 6 O at 2.06–2.25 Å
P ×2 at 0.2582 0.6967 0.2585; neighbours 4 O at 1.51–1.57 Å
P ×2 at 0.0692 0.6914 0.7568; neighbours 4 O at 1.52–1.56 Å
P ×2 at 0.4529 0.0019 0.7367; neighbours 4 O at 1.52–1.55 Å
O ×2 at 0.1381 0.5990 0.2659; neighbours 1 P at 1.54 Å, 2 Li at 1.96–2.25 Å, 1 Mn at 2.21 Å
O ×2 at 0.2433 0.1299 0.7329; neighbours 1 P at 1.53 Å, 2 Li at 1.90–2.19 Å, 1 Mn at 2.23 Å
O ×2 at 0.0631 0.6464 0.9434; neighbours 1 P at 1.52 Å, 1 Li at 2.11 Å, 1 Mn at 2.14 Å
O ×2 at 0.4705 0.5268 0.3089; neighbours 1 P at 1.52 Å, 1 Li at 1.90 Å, 1 Mn at 2.10 Å
O ×2 at 0.1331 0.1722 0.3686; neighbours 1 P at 1.54 Å, 2 Li at 2.13–2.22 Å, 1 Mn at 2.27 Å
O ×2 at 0.4899 0.1824 0.6158; neighbours 1 P at 1.55 Å, 1 Mn at 1.89 Å, 1 Li at 2.00 Å
O ×2 at 0.1744 0.8139 0.6828; neighbours 1 P at 1.56 Å, 1 Li at 1.90 Å, 1 Mn at 1.91 Å
O ×2 at 0.1798 0.4786 0.7597; neighbours 1 P at 1.54 Å, 2 Li at 1.94–2.00 Å, 1 Mn at 2.25 Å
O ×2 at 0.7834 0.1099 0.9181; neighbours 1 P at 1.51 Å, 1 Mn at 2.06 Å, 1 Li at 2.27 Å
O ×2 at 0.5932 0.8618 0.9194; neighbours 1 P at 1.52 Å, 1 Li at 1.89 Å, 1 Mn at 2.24 Å
O ×2 at 0.7948 0.2416 0.5969; neighbours 1 P at 1.57 Å, 1 Mn at 1.94 Å, 2 Li at 1.97–2.29 Å
O ×2 at 0.4874 0.8505 0.6700; neighbours 1 P at 1.54 Å, 1 Mn at 1.95 Å, 1 Li at 2.01 Å
Volume 226.6 Å³ per formula unit, formation energy -53.19 eV per formula unit

* * *

# Relaxed crystal structure (±3 kJ/mol per atom)

LiMnPO5
Space group Pnma (No. 62), 32 atoms in the conventional cell
Cell: a = 6.966 Å, b = 6.188 Å, c = 7.252 Å
Li ×4 at 0.0000 0.5000 0.0000; neighbours 6 O at 2.04–2.09 Å
Mn ×4 at 0.1432 0.7500 0.2697; neighbours 6 O at 1.78–1.96 Å
P ×4 at 0.1236 0.2500 0.3780; neighbours 4 O at 1.53 Å
O ×4 at 0.0631 0.7500 0.5117; neighbours 1 P at 1.53 Å, 1 Mn at 1.84 Å
O ×4 at 0.1114 0.2500 0.8376; neighbours 2 Mn at 1.78–1.94 Å, 2 Li at 2.09 Å
O ×8 at 0.1293 0.0557 0.2477; neighbours 1 P at 1.53 Å, 1 Mn at 1.90 Å, 1 Li at 2.04 Å
O ×4 at 0.1995 0.7500 0.0048; neighbours 1 P at 1.54 Å, 1 Mn at 1.96 Å, 2 Li at 2.08 Å
Volume 78.2 Å³ per formula unit, formation energy −1756 kJ/mol